## Lowest-energy products of mixtures of solids, 0 K (calculated, machine-learned potential)

Pr2O3 + Y2O3: no products of lower energy found
MoF6 + Xe: no products of lower energy found
SrI2 + CsI = CsSrI3   -3 ± 0.8 kcal/mol

---

## Polymorphs of Pr2O3 (±0.8 kcal/mol)

a) Ia-3, 85.2 Å³ per formula unit, relative energy 0.0 kcal/mol; a = 11.087 Å
   Pr (0.250, 0.221, 0.500): 6 O at 2.35–2.44 Å
   Pr (0.000, 0.000, 0.500): 6 O at 2.39 Å
   O (0.899, 0.861, 0.371): 4 Pr at 2.35–2.44 Å
b) C2/m, 77.5 Å³ per formula unit, relative energy 0.8 kcal/mol; a = 14.233 Å, b = 3.702 Å, c = 8.961 Å, β = 99.8 °
   Pr (0.466, 0.500, 0.689): 7 O at 2.28–3.07 Å
   Pr (0.311, 0.000, 0.362): 7 O at 2.33–2.77 Å
   Pr (0.135, 0.500, 0.992): 7 O at 2.33–2.77 Å
   O (0.130, 0.000, 0.790): 5 Pr at 2.36–2.58 Å
   O (0.175, 0.000, 0.476): 4 Pr at 2.28–2.34 Å
   O (0.475, 0.000, 0.844): 4 Pr at 2.30–2.43 Å
   O (0.301, 0.500, 0.869): 5 Pr at 2.33–3.07 Å
   O (0.000, 0.500, 0.500): 6 Pr at 2.61–2.77 Å
c) P-3m1, 76.0 Å³ per formula unit, relative energy 0.1 kcal/mol; a = 3.834 Å, c = 5.966 Å
   Pr (0.667, 0.333, 0.755): 7 O at 2.30–2.65 Å
   O (0.667, 0.333, 0.352): 4 Pr at 2.30–2.40 Å
   O (0.000, 0.000, 0.000): 6 Pr at 2.65 Å